Relaxed crystal structures (computed, ±0.05 eV per atom)

### Lu4C7
Space group P2_1/c (No. 14), 22 atoms in the conventional cell
Cell: a = 3.581 Å, b = 13.488 Å, c = 6.257 Å, β = 105.15 °
Lu ×4 at 0.1313 0.0543 0.2590
Lu ×4 at 0.4420 0.3402 0.3381
C ×2 at 0.5000 0.5000 0.5000
C ×4 at 0.0368 0.2141 0.0757
C ×4 at 0.1244 0.8025 0.4572
C ×4 at 0.2369 0.6036 0.9529
Volume 145.9 Å³ per formula unit, formation energy -4.77 eV per formula unit

---

### Lu3C4
Space group P4/mnc (No. 128), 70 atoms in the conventional cell
Cell: a = 7.836 Å, c = 15.616 Å
Lu ×2 at 0.5000 0.5000 0.5000
Lu ×4 at 0.5000 0.5000 0.1871
Lu ×8 at 0.7005 0.9037 0.5000
Lu ×16 at 0.7883 0.6004 0.3543
C ×4 at 0.5000 0.5000 0.9584
C ×4 at 0.5000 0.5000 0.3421
C ×8 at 0.6065 0.1960 0.5000
C ×16 at 0.6933 0.9036 0.3288
C ×8 at 0.6488 0.8512 0.2500
Volume 95.9 Å³ per formula unit, formation energy -3.42 eV per formula unit

---

### Lu2C
Space group R-3m (No. 166), 9 atoms in the conventional cell
Cell: a = 3.503 Å, c = 17.404 Å
Lu ×6 at 0.0000 0.0000 0.7419
C ×3 at 0.3333 0.6667 0.6667
Volume 61.7 Å³ per formula unit, formation energy -1.41 eV per formula unit
Same arrangement of atoms: Tb2C, Y2C, Dy2C, Yb2C

---

### Lu12Mn5C15
Space group P-62m (No. 189), 32 atoms in the conventional cell
Cell: a = 10.262 Å, c = 4.881 Å
Lu ×3 at 0.7944 0.7944 0.5000
Lu ×6 at 0.8138 0.2688 0.0000
Lu ×3 at 0.4335 0.4335 0.5000
Mn ×3 at 0.1520 0.1520 0.0000
Mn ×2 at 0.6667 0.3333 0.5000
C ×3 at 0.3284 0.3284 0.0000
C ×3 at 0.7906 0.7906 0.0000
C ×3 at 0.4599 0.4599 0.0000
C ×6 at 0.8062 0.2775 0.5000
Volume 445.1 Å³ per formula unit, formation energy -14.42 eV per formula unit
Same arrangement of atoms: Dy12Mn5C15, Sm12Mn5C15, Ho12Mn5C15

---

### Lu2C3N6
Space group R-3c (No. 167), 66 atoms in the conventional cell
Cell: a = 6.262 Å, c = 29.447 Å
Lu ×12 at 0.0000 0.0000 0.3359
C ×18 at 0.3703 0.0369 0.5833
N ×36 at 0.5957 0.5907 0.5439
Volume 166.6 Å³ per formula unit, formation energy -8.80 eV per formula unit
Same arrangement of atoms: Y2C3N6, In2C3N6, Sc2C3N6

---

### Lu2C3N6
Space group R32 (No. 155), 33 atoms in the conventional cell
Cell: a = 6.227 Å, c = 14.888 Å
Lu ×6 at 0.6667 0.3333 0.1601
C ×9 at 0.7148 0.7148 0.0000
N ×18 at 0.7643 0.6734 0.0752
Volume 166.6 Å³ per formula unit, formation energy -8.29 eV per formula unit
Same arrangement of atoms: Fe2C3N6

---

### Lu3PbC
Space group Pm-3m (No. 221), 5 atoms in the conventional cell
Cell: a = 4.733 Å
Lu ×3 at 0.5000 0.0000 0.0000
Pb ×1 at 0.5000 0.5000 0.5000
C ×1 at 0.0000 0.0000 0.0000
Volume 106.0 Å³ per formula unit, formation energy -3.54 eV per formula unit
Same arrangement of atoms: Tm3AlN, Lu3TlC, Fe3RhN, Ba3PbO

---

### Lu5Re2C7
Space group Cmmm (No. 65), 28 atoms in the conventional cell
Cell: a = 7.895 Å, b = 14.172 Å, c = 3.317 Å
Lu ×8 at 0.2068 0.3704 0.5000
Lu ×2 at 0.0000 0.0000 0.0000
Re ×4 at 0.0000 0.2162 0.0000
C ×4 at 0.1713 0.5000 0.0000
C ×2 at 0.5000 0.0000 0.0000
C ×4 at 0.0000 0.1221 0.5000
C ×4 at 0.2500 0.2500 0.0000
Volume 185.6 Å³ per formula unit, formation energy -7.01 eV per formula unit

Relaxed crystal structures (±0.05 eV/atom)

LuRh3C
Space group Pm-3m (No. 221), 5 atoms in the conventional cell
Cell: a = 4.099 Å
Lu ×1 at 0.5000 0.5000 0.5000
Rh ×3 at 0.5000 0.0000 0.0000
C ×1 at 0.0000 0.0000 0.0000
Volume 68.9 Å³ per formula unit, formation energy -0.561 eV/atom

Lu5Si3C
Space group P6_3/mcm (No. 193), 18 atoms in the conventional cell
Cell: a = 8.185 Å, c = 6.195 Å
Lu ×4 at 0.3333 0.6667 0.0000
Lu ×6 at 0.7761 0.0000 0.7500
Si ×6 at 0.4089 0.0000 0.7500
C ×2 at 0.0000 0.0000 0.0000
Volume 179.7 Å³ per formula unit, formation energy -0.719 eV/atom

Lu3SnC
Space group Pm-3m (No. 221), 5 atoms in the conventional cell
Cell: a = 4.722 Å
Lu ×3 at 0.5000 0.0000 0.5000
Sn ×1 at 0.0000 0.0000 0.0000
C ×1 at 0.5000 0.5000 0.5000
Volume 105.3 Å³ per formula unit, formation energy -0.774 eV/atom